## Crystal structures (calculated, ±0.03 eV/atom)

Fe5SiO8
Space group P2_1/c (No. 14), 56 atoms in the conventional cell
Cell: a = 5.858 Å, b = 8.307 Å, c = 11.839 Å, β = 90.19 °
Fe ×4 at 0.2511 0.2486 0.7516
Fe ×4 at 0.7486 0.3695 0.3733
Fe ×4 at 0.9915 0.5032 0.1246
Fe ×4 at 0.2493 0.2815 0.5005
Fe ×4 at 0.5054 0.0002 0.6232
Si ×4 at 0.7512 0.3678 0.6343
O ×4 at 0.7561 0.5017 0.2454
O ×4 at 0.7519 0.4766 0.5186
O ×4 at 0.9811 0.2473 0.1305
O ×4 at 0.9936 0.7407 0.1253
O ×4 at 0.2449 0.9884 0.7552
O ×4 at 0.2378 0.4725 0.0079
O ×4 at 0.5095 0.7575 0.6241
O ×4 at 0.5185 0.2563 0.6306
Volume 144.0 Å³ per formula unit, formation energy -1.909 eV/atom

---

Cd5TeS4
Space group I-4m2 (No. 119), 20 atoms in the conventional cell
Cell: a = 4.222 Å, c = 29.584 Å
Cd ×4 at 0.0000 0.5000 0.5599
Cd ×4 at 0.0000 0.5000 0.3447
Cd ×2 at 0.5000 0.0000 0.2500
Te ×2 at 0.5000 0.5000 0.5000
S ×4 at 0.0000 0.0000 0.3922
S ×4 at 0.5000 0.5000 0.2973
Volume 263.7 Å³ per formula unit, formation energy -0.723 eV/atom
Same arrangement of atoms: Zn5SeS4

---

HoAsS
Space group Pnma (No. 62), 12 atoms in the conventional cell
Cell: a = 16.656 Å, b = 3.783 Å, c = 3.812 Å
Ho ×4 at 0.3551 0.2500 0.2331
As ×4 at 0.0012 0.7500 0.2202
S ×4 at 0.1866 0.2500 0.2355
Volume 60.0 Å³ per formula unit, formation energy -1.810 eV/atom